Polymorphs of SrMg14Cd (calculated, from a machine-learned potential, ±10 kJ/mol)

a) P-6m2, 387.1 Å³ per formula unit, relative energy 14.6 kJ/mol; a = 6.541 Å, c = 10.450 Å
   Sr: 12 Mg at 3.27–3.36 Å
   Mg: 10 to 12 Mg at 3.11–3.41 Å, 0 to 2 Sr at 3.27–3.36 Å, 0 to 2 Cd at 3.11–3.27 Å
   Cd: 12 Mg at 3.11–3.27 Å
b) Amm2, 387.0 Å³ per formula unit, relative energy 0.0 kJ/mol; a = 10.423 Å, b = 6.467 Å, c = 11.482 Å
   Sr: 2 Cd at 3.24 Å, 10 Mg at 3.28–3.35 Å
   Mg: 8 to 12 Mg at 3.11–3.37 Å, 0 to 2 Cd at 3.06–3.53 Å, 0 to 2 Sr at 3.28–3.35 Å
   Cd: 10 Mg at 3.06–3.53 Å, 2 Sr at 3.24 Å

---

Polymorphs of SrMg14Ce (±7 meV/atom)

1) P-6m2, 410.0 Å³ per formula unit, relative energy 52 meV/atom
   Sr: 12 Mg at 3.34–3.37 Å
   Ce: 12 Mg at 3.26–3.37 Å
   Mg: 10 to 12 Mg at 3.17–3.51 Å, 0 to 2 Ce at 3.26–3.37 Å, 0 to 2 Sr at 3.34–3.37 Å
2) Pmm2, 401.2 Å³ per formula unit, relative energy 0 meV/atom
   Sr: 14 Mg at 3.36–3.95 Å
   Ce: 14 Mg at 3.31–3.96 Å
   Mg: 8 to 9 Mg at 3.07–3.41 Å, 0 to 2 Ce at 3.31–3.96 Å, 0 to 2 Sr at 3.36–3.95 Å

---

Polymorphs of SrMg14CuO16

1) Pmmm, 313.5 Å³ per formula unit, relative energy 11 meV/atom; a = 4.337 Å, b = 8.472 Å, c = 8.534 Å
   Sr: 6 O at 2.17–2.33 Å
   Mg: 6 O at 1.94–2.22 Å
   Cu: 6 O at 2.03–2.17 Å
   O: 4 to 6 Mg at 1.94–2.22 Å, 0 to 2 Cu at 2.03–2.17 Å, 0 to 2 Sr at 2.17–2.33 Å
2) Pmmm, 313.3 Å³ per formula unit, relative energy 0 meV/atom; a = 4.322 Å, b = 8.432 Å, c = 8.598 Å
   Sr: 6 O at 2.16–2.33 Å
   Mg: 6 O at 1.97–2.24 Å
   Cu: 6 O at 1.90–2.27 Å
   O: 4 to 6 Mg at 1.97–2.24 Å, 0 to 2 Cu at 1.90–2.27 Å, 0 to 2 Sr at 2.16–2.33 Å

---

Polymorphs of SrMg14FeO16 (±5 kcal/mol)

1) P4/mmm, 314.7 Å³ per formula unit, energy above the lowest 1.2 kcal/mol; a = 8.526 Å, c = 4.329 Å
   Sr: 6 O at 2.16–2.31 Å
   Mg: 6 O at 1.95–2.22 Å
   Fe: 6 O at 2.13–2.16 Å
   O: 4 to 6 Mg at 1.95–2.22 Å, 0 to 2 Fe at 2.13–2.16 Å, 0 to 2 Sr at 2.16–2.31 Å
2) Pmmm, 315.2 Å³ per formula unit, energy above the lowest 0.0 kcal/mol; a = 4.335 Å, b = 8.501 Å, c = 8.554 Å
   Sr: 6 O at 2.17–2.32 Å
   Mg: 6 O at 1.96–2.22 Å
   Fe: 6 O at 1.95–2.23 Å
   O: 4 to 6 Mg at 1.96–2.22 Å, 0 to 2 Fe at 1.95–2.23 Å, 0 to 2 Sr at 2.17–2.32 Å